Polymorphs of Mg3H6SeO3 (computed, machine-learned potential, ±7 meV/atom)

a) P1, 183.1 Å³ per formula unit, energy above the lowest 272 meV/atom; a = 5.885 Å, b = 5.930 Å, c = 6.279 Å, α = 96.5 °, β = 99.2 °, γ = 119.7 °
   Mg: 1 to 2 O at 1.89–2.10 Å, 1 Se at 2.58–2.61 Å
   H: 0 to 1 O at 0.97–0.98 Å
   Se: 3 Mg at 2.58–2.61 Å
   O: 1 to 3 Mg at 1.89–2.10 Å, 0 to 2 H at 0.97–0.98 Å

b) P1, 161.2 Å³ per formula unit, energy above the lowest 0 meV/atom; a = 3.950 Å, b = 6.499 Å, c = 6.845 Å, α = 86.5 °, β = 74.0 °, γ = 72.7 °
   Mg: 0 to 1 H at 1.78–1.91 Å, 1 to 4 O at 1.94–2.09 Å, 1 to 2 Se at 2.55–2.76 Å
   H: 0 to 1 O at 0.96 Å, 0 to 2 Mg at 1.78–1.91 Å
   Se: 4 Mg at 2.55–2.76 Å
   O: 1 H at 0.96 Å, 2 to 3 Mg at 1.94–2.09 Å

---

Crystal structures (±0.07 eV per atom)

### H4SeO5
Space group Pbca (No. 61), 80 atoms in the conventional cell
Cell: a = 8.350 Å, b = 10.390 Å, c = 9.072 Å
H ×8; neighbours 1 O at 1.01 Å
H ×8; neighbours 1 O at 1.01 Å
H ×8; neighbours 1 O at 1.00 Å
H ×8; neighbours 1 O at 0.99 Å
Se ×8; neighbours 4 O at 1.61–1.72 Å
O ×8; neighbours 1 Se at 1.62 Å
O ×8; neighbours 1 Se at 1.61 Å
O ×8; neighbours 1 Se at 1.63 Å
O ×8; neighbours 1 H at 0.99 Å, 1 Se at 1.72 Å
O ×8; neighbours 3 H at 1.00 Å
Volume 98.4 Å³ per formula unit, formation energy -9.43 eV per formula unit

### PuSi
Space group Pnma (No. 62), 8 atoms in the conventional cell
Cell: a = 7.897 Å, b = 3.843 Å, c = 5.662 Å
Pu ×4; neighbours 7 Si at 2.96–3.11 Å, 10 Pu at 3.60–4.25 Å
Si ×4; neighbours 2 Si at 2.44 Å, 7 Pu at 2.96–3.11 Å
Volume 43.0 Å³ per formula unit, formation energy -1.32 eV per formula unit

### Ce2W4S3O14
Space group P-1 (No. 2), 46 atoms in the conventional cell
Cell: a = 7.093 Å, b = 8.601 Å, c = 12.659 Å, α = 84.34 °, β = 86.18 °, γ = 67.04 °
Ce ×2; neighbours 7 O at 2.29–2.84 Å
Ce ×2; neighbours 7 O at 2.32–2.83 Å
W ×2; neighbours 3 O at 1.87–2.77 Å, 1 W at 2.40 Å
W ×2; neighbours 2 O at 1.88–2.15 Å, 3 W at 2.40–2.73 Å
W ×2; neighbours 2 O at 2.12–2.14 Å, 2 W at 2.22–2.73 Å
W ×2; neighbours 2 O at 2.10 Å, 2 W at 2.22–2.65 Å
S ×2; neighbours 4 O at 1.44–1.52 Å
S ×2; neighbours 4 O at 1.44–1.52 Å
S ×2; neighbours 4 O at 1.43–1.53 Å
O ×2; neighbours 1 S at 1.52 Å, 1 W at 2.12 Å, 1 Ce at 2.64 Å
O ×2; neighbours 1 S at 1.52 Å, 1 W at 2.10 Å, 1 Ce at 2.50 Å
O ×2; neighbours 1 S at 1.50 Å, 1 W at 2.14 Å, 1 Ce at 2.84 Å
O ×2; neighbours 1 S at 1.51 Å, 1 W at 2.11 Å, 1 Ce at 2.83 Å
O ×2; neighbours 1 S at 1.46 Å, 1 Ce at 2.41 Å
O ×2; neighbours 1 S at 1.43 Å, 1 Ce at 2.41 Å
O ×2; neighbours 1 S at 1.44 Å, 1 Ce at 2.53 Å
O ×2; neighbours 1 S at 1.44 Å, 1 Ce at 2.49 Å
O ×2; neighbours 1 S at 1.48 Å, 1 W at 2.15 Å
O ×2; neighbours 1 S at 1.53 Å, 1 W at 1.99 Å
O ×2; neighbours 1 S at 1.45 Å, 1 Ce at 2.61 Å, 1 W at 2.77 Å
O ×2; neighbours 1 S at 1.44 Å, 1 Ce at 2.54 Å
O ×2; neighbours 1 W at 1.88 Å, 2 Ce at 2.32 Å
O ×2; neighbours 1 W at 1.87 Å, 2 Ce at 2.29–2.34 Å
Volume 353.7 Å³ per formula unit, formation energy -33.68 eV per formula unit

### Ca5H10As4O20
Space group C2/c (No. 15), 156 atoms in the conventional cell
Cell: a = 18.637 Å, b = 9.717 Å, c = 10.158 Å, β = 96.37 °
Ca ×8; neighbours 6 O at 2.31–2.48 Å
Ca ×8; neighbours 6 O at 2.30–2.46 Å
Ca ×4; neighbours 6 O at 2.29–2.37 Å
As ×8; neighbours 4 O at 1.68 Å
As ×8; neighbours 4 O at 1.66–1.73 Å
H ×8; neighbours 1 O at 0.97 Å
H ×8; neighbours 1 O at 0.98 Å
H ×8; neighbours 1 O at 0.99 Å
H ×8; neighbours 1 O at 0.98 Å
H ×8; neighbours 1 O at 1.00 Å
O ×8; neighbours 2 H at 0.97 Å, 1 Ca at 2.31 Å
O ×8; neighbours 2 H at 0.98 Å, 2 Ca at 2.46 Å
O ×8; neighbours 1 As at 1.69 Å, 1 Ca at 2.37 Å
O ×8; neighbours 1 As at 1.68 Å, 2 Ca at 2.30 Å
O ×8; neighbours 1 As at 1.68 Å, 2 Ca at 2.30–2.40 Å
O ×8; neighbours 1 As at 1.69 Å, 2 Ca at 2.31 Å
O ×8; neighbours 1 As at 1.67 Å, 2 Ca at 2.34 Å
O ×8; neighbours 1 As at 1.68 Å, 1 Ca at 2.35 Å
O ×8; neighbours 1 As at 1.66 Å, 2 Ca at 2.29–2.34 Å
O ×8; neighbours 1 H at 1.00 Å, 1 As at 1.73 Å
Volume 457.1 Å³ per formula unit, formation energy -77.76 eV per formula unit

### ZnIn2S4
Space group P-3m1 (No. 164), 14 atoms in the conventional cell
Cell: a = 3.879 Å, c = 24.503 Å
Zn ×2; neighbours 4 S at 2.30–2.57 Å
In ×2; neighbours 4 S at 2.37–2.50 Å
In ×2; neighbours 6 S at 2.52–2.76 Å
S ×2; neighbours 4 Zn at 2.30–2.57 Å
S ×2; neighbours 4 In at 2.37–2.76 Å
S ×2; neighbours 3 In at 2.50 Å
S ×2; neighbours 3 In at 2.52 Å
Volume 159.7 Å³ per formula unit, formation energy -5.31 eV per formula unit

### Ni3OF5
Space group C2/m (No. 12), 36 atoms in the conventional cell
Cell: a = 8.793 Å, b = 6.605 Å, c = 7.067 Å, β = 111.53 °
Ni ×2; neighbours 6 F at 1.98 Å
Ni ×2; neighbours 6 F at 1.99–2.02 Å
Ni ×4; neighbours 2 O at 1.84 Å, 4 F at 1.95–2.02 Å
Ni ×4; neighbours 1 O at 1.95 Å, 5 F at 1.98–2.02 Å
O ×4; neighbours 3 Ni at 1.84–1.95 Å
F ×8; neighbours 3 Ni at 1.98–2.02 Å
F ×4; neighbours 3 Ni at 1.99 Å
F ×4; neighbours 3 Ni at 1.96–2.02 Å
F ×4; neighbours 3 Ni at 1.95–2.00 Å
Volume 95.5 Å³ per formula unit, formation energy -17.49 eV per formula unit

---

Lowest-energy products of mixtures of solids, 0 K

3 H2Se + 2 Tm ⟶ 3 H2 + Tm2Se3
Formation energies (eV): H2Se 0.01; Tm 0.00; H2 0.00; Tm2Se3 -10.67.
ΔE = 3×(0.00) + 1×(-10.67) − 3×(0.01) − 2×(0.00) = -10.70 ± 0.6 eV

EuBr2 + ZrBr4: no products of lower energy found

BaSe + Pr: no products of lower energy found

PtF4 + IrF4: no products of lower energy found

Li2O + 3 Mg ⟶ 2 LiMg + MgO
Formation energies (eV): Li2O -6.229; Mg 0.000; LiMg -0.104; MgO -6.257.
ΔE = 2×(-0.104) + 1×(-6.257) − 1×(-6.229) − 3×(0.000) ≈ -0.24 ± 0.12 eV

ZnS + Al2S3 ⟶ ZnAl2S4
Formation energies (eV): ZnS -2.093; Al2S3 -6.615; ZnAl2S4 -8.999.
ΔE = 1×(-8.999) − 1×(-2.093) − 1×(-6.615) ≈ -0.29 ± 0.16 eV

CaBr2 + HfBr4: no products of lower energy found

MnBr2 + SmBr3: no products of lower energy found

---

H2Se + PdSe -> H2 + PdSe2   -20 ± 30 kJ/mol
PrF3 + TcF4: no products of lower energy found
Tc2O7 + IrO2: no products of lower energy found
TbI3 + Pm -> Tb + PmI3   -21 ± 10 kJ/mol
MnTe + Ir: no products of lower energy found
ReSe2 + SrSe: no products of lower energy found
5 Ce2Te3 + 4 HgTe -> 4 Hg + Ce10Te19   -56 ± 120 kJ/mol
Tb2Te3 + MgTe: no products of lower energy found

---

Polymorphs of HNSeO4 (±5 kJ/mol)

a) P2_12_12_1, 94.0 Å³ per formula unit, relative energy 0.0 kJ/mol; a = 4.898 Å, b = 7.533 Å, c = 10.194 Å
   H: 1 O at 0.98 Å
   Se: 3 O at 1.61–1.83 Å
   N: 2 O at 1.14–1.52 Å
   O: 0 to 1 N at 1.14–1.52 Å, 0 to 1 Se at 1.61–1.83 Å, 0 to 1 H at 0.98 Å
b) P1, 101.7 Å³ per formula unit, relative energy 48.7 kJ/mol; a = 4.518 Å, b = 7.769 Å, c = 9.457 Å, α = 70.5 °, β = 77.3 °, γ = 83.8 °
   H: 1 O at 0.99–1.00 Å
   Se: 2 to 4 O at 1.60–1.79 Å
   N: 1 O at 1.08–1.12 Å
   O: 0 to 1 Se at 1.60–1.79 Å, 0 to 1 H at 0.99–1.00 Å, 0 to 1 N at 1.08–1.12 Å

---

Crystal structures (±1.2 kcal/mol per atom)

### Fe2H6Se3O12
Space group R3c (No. 161), 138 atoms in the conventional cell
Cell: a = 9.315 Å, c = 20.070 Å
Fe ×6 at 0.3333 0.6667 0.2659; neighbours 6 O at 1.98–2.02 Å
Fe ×6 at 0.3333 0.6667 0.5003; neighbours 6 O at 1.94–2.08 Å
H ×18 at 0.4468 0.0321 0.2234; neighbours 1 O at 0.98 Å
H ×18 at 0.5882 0.1383 0.2748; neighbours 1 O at 0.97 Å
Se ×18 at 0.7201 0.8933 0.2180; neighbours 3 O at 1.69–1.71 Å
O ×18 at 0.5327 0.7151 0.2099; neighbours 1 Se at 1.71 Å, 1 Fe at 2.02 Å
O ×18 at 0.4871 0.8576 0.3213; neighbours 1 Se at 1.69 Å, 1 Fe at 1.98 Å
O ×18 at 0.1362 0.5128 0.9509; neighbours 1 Se at 1.70 Å, 1 Fe at 1.94 Å
O ×18 at 0.5320 0.1452 0.2353; neighbours 2 H at 0.97 Å, 1 Fe at 2.08 Å
Volume 251.3 Å³ per formula unit, formation energy -621 kcal/mol

### Eu3Er
Space group P6_3/mmc (No. 194), 8 atoms in the conventional cell
Cell: a = 7.748 Å, c = 6.247 Å
Eu ×6 at 0.3405 0.1702 0.7500; neighbours 8 Eu at 3.79–3.96 Å, 4 Er at 3.81–3.87 Å
Er ×2 at 0.6667 0.3333 0.2500; neighbours 12 Eu at 3.81–3.87 Å
Volume 162.4 Å³ per formula unit, formation energy 12 kcal/mol

---

Lowest-energy products of mixtures of solids, 0 K

2 H2Se + Ru ⟶ 2 H2 + RuSe2
Formation energies (kcal/mol): H2Se 0; Ru 0; H2 0; RuSe2 -39.
ΔE = 2×(0) + 1×(-39) − 2×(0) − 1×(0) = -39 ± 9 kcal/mol

SnBr4 + AuBr3: no products of lower energy found

---

Polymorphs of H18N4Se3O12 (±6 kcal/mol)

1) P1, 398.9 Å³ per formula unit, energy above the lowest 112.8 kcal/mol; a = 8.369 Å, b = 9.448 Å, c = 11.459 Å, α = 84.2 °, β = 70.5 °, γ = 69.1 °
   H: 0 to 1 O at 0.97–1.00 Å, 0 to 1 N at 1.02–1.06 Å, 0 to 1 Se at 1.48 Å
   Se: 0 to 1 H at 1.48 Å, 2 to 3 O at 1.64–1.79 Å
   N: 0 to 2 O at 1.24–1.27 Å, 0 to 4 H at 1.02–1.06 Å, 0 to 1 N at 1.18 Å
   O: 0 to 2 H at 0.97–1.00 Å, 0 to 1 Se at 1.64–1.79 Å, 0 to 1 N at 1.24–1.27 Å

2) P-1, 395.5 Å³ per formula unit, energy above the lowest 179.4 kcal/mol; a = 7.903 Å, b = 10.501 Å, c = 10.575 Å, α = 112.8 °, β = 100.6 °, γ = 91.4 °
   H: 0 to 1 O at 0.97–1.05 Å, 0 to 1 N at 1.02 Å, 0 to 1 Se at 1.48 Å
   Se: 0 to 1 H at 1.48 Å, 2 O at 1.64–1.78 Å
   N: 0 to 2 O at 1.20–1.33 Å, 0 to 2 H at 1.02 Å, 0 to 1 N at 1.23 Å
   O: 0 to 2 H at 0.97–1.05 Å, 0 to 1 Se at 1.64–1.78 Å, 0 to 1 N at 1.20–1.33 Å

3) P-1, 344.8 Å³ per formula unit, energy above the lowest 0.0 kcal/mol; a = 7.528 Å, b = 10.277 Å, c = 10.502 Å, α = 114.5 °, β = 92.9 °, γ = 107.7 °
   H: 0 to 1 O at 1.01 Å, 0 to 1 N at 1.02 Å
   Se: 4 O at 1.61–1.72 Å
   N: 4 H at 1.02 Å
   O: 1 Se at 1.61–1.72 Å, 0 to 1 H at 1.01 Å

4) P-1, 393.2 Å³ per formula unit, energy above the lowest 113.1 kcal/mol; a = 9.221 Å, b = 9.589 Å, c = 10.403 Å, α = 117.4 °, β = 100.3 °, γ = 95.4 °
   H: 0 to 1 O at 0.97–1.01 Å, 0 to 1 N at 1.02–1.05 Å, 0 to 1 Se at 1.49 Å
   Se: 0 to 1 H at 1.49 Å, 2 to 3 O at 1.64–1.78 Å
   N: 0 to 2 O at 1.25 Å, 0 to 4 H at 1.02–1.05 Å, 0 to 1 N at 1.18 Å
   O: 0 to 2 H at 0.97–1.01 Å, 0 to 1 Se at 1.64–1.78 Å, 0 to 1 N at 1.25 Å

---

Polymorphs of H13N3Se2O8 (±17 kJ/mol)

A) Cc, 235.3 Å³ per formula unit, relative energy 0.0 kJ/mol; a = 10.436 Å, b = 5.941 Å, c = 15.625 Å, β = 103.7 °
   H: 0 to 1 N at 1.02 Å, 0 to 1 O at 1.01 Å
   Se: 4 O at 1.61–1.72 Å
   N: 4 H at 1.02 Å
   O: 1 Se at 1.61–1.72 Å, 0 to 1 H at 1.01 Å

B) P1, 238.0 Å³ per formula unit, relative energy 2.8 kJ/mol; a = 5.933 Å, b = 8.416 Å, c = 10.413 Å, α = 101.9 °, β = 90.4 °, γ = 110.1 °
   H: 0 to 1 N at 1.02–1.03 Å, 0 to 1 O at 1.01 Å
   Se: 4 O at 1.62–1.72 Å
   N: 4 H at 1.02–1.03 Å
   O: 1 Se at 1.62–1.72 Å, 0 to 1 H at 1.01 Å

C) Cc, 257.9 Å³ per formula unit, relative energy 525.4 kJ/mol; a = 11.062 Å, b = 5.652 Å, c = 16.590 Å, β = 95.9 °
   H: 0 to 1 O at 0.98 Å, 0 to 1 N at 1.02–1.04 Å
   Se: 2 to 3 O at 1.68–2.01 Å, 1 N at 1.89–2.21 Å
   N: 0 to 1 O at 1.16–1.41 Å, 0 to 1 Se at 1.89–2.21 Å, 0 to 4 H at 1.02–1.04 Å
   O: 0 to 2 H at 0.98 Å, 0 to 1 Se at 1.68–2.01 Å, 0 to 1 N at 1.16–1.41 Å